Crystal structures of MgTeBr6O6 (calculated, from a machine-learned potential, ±2 kcal/mol)

a) P1, 319.2 Å³ per formula unit, energy above the lowest 0.0 kcal/mol; a = 10.286 Å, b = 10.393 Å, c = 12.130 Å, α = 85.1 °, β = 81.6 °, γ = 86.8 °
   Mg: 4 to 5 O at 1.94–2.35 Å
   Te: 1 to 4 O at 1.80–2.18 Å, 0 to 4 Br at 2.75–3.05 Å
   Br: 0 to 2 O at 1.69–2.18 Å, 0 to 1 Te at 2.75–3.05 Å, 0 to 1 Br at 2.31–2.39 Å
   O: 0 to 1 Te at 1.80–2.18 Å, 0 to 1 Mg at 1.94–2.35 Å, 0 to 2 Br at 1.69–2.18 Å

b) Pa-3, 337.3 Å³ per formula unit, energy above the lowest 124.1 kcal/mol; a = 11.049 Å
   Mg: 6 O at 2.09 Å
   Te: 6 Br at 2.85 Å
   Br: 1 O at 1.74 Å, 1 Te at 2.85 Å
   O: 1 Br at 1.74 Å, 1 Mg at 2.09 Å

* * *

Crystal structures of MgTeCl6O6

a) P-1, 281.2 Å³ per formula unit, relative energy 0.0 kcal/mol; a = 6.370 Å, b = 6.591 Å, c = 7.897 Å, α = 72.3 °, β = 67.4 °, γ = 69.5 °
   Mg: 4 O at 1.98–2.14 Å, 2 Cl at 2.59 Å
   Te: 4 O at 1.83–1.99 Å, 2 Cl at 2.40 Å
   Cl: 0 to 1 O at 1.56–1.69 Å, 0 to 1 Te at 2.40 Å, 0 to 1 Mg at 2.59 Å
   O: 0 to 1 Te at 1.83–1.99 Å, 0 to 1 Mg at 1.98–2.14 Å, 0 to 1 Cl at 1.56–1.69 Å
b) P1, 325.4 Å³ per formula unit, relative energy 87.1 kcal/mol; a = 6.538 Å, b = 7.499 Å, c = 7.514 Å, α = 62.8 °, β = 83.1 °, γ = 87.2 °
   Mg: 3 Cl at 2.26–2.29 Å, 1 O at 2.26 Å
   Te: 6 Cl at 2.32–2.87 Å
   Cl: 1 Te at 2.32–2.87 Å, 0 to 1 Mg at 2.26–2.29 Å
   O: 2 O at 1.44 Å, 0 to 1 Mg at 2.26 Å
c) P-1, 281.5 Å³ per formula unit, relative energy 2.8 kcal/mol; a = 6.365 Å, b = 6.836 Å, c = 7.787 Å, α = 108.5 °, β = 111.3 °, γ = 100.7 °
   Mg: 4 O at 1.98–2.13 Å, 2 Cl at 2.61 Å
   Te: 4 O at 1.83–2.00 Å, 2 Cl at 2.42 Å
   Cl: 0 to 1 O at 1.55–1.69 Å, 0 to 1 Te at 2.42 Å, 0 to 1 Mg at 2.61 Å
   O: 0 to 1 Te at 1.83–2.00 Å, 0 to 1 Mg at 1.98–2.13 Å, 0 to 1 Cl at 1.55–1.69 Å

* * *

Crystal structures of MgTi2Ge2O6 (±1.7 kcal/mol)

a) R-3, 118.6 Å³ per formula unit, relative energy 0.0 kcal/mol
   Mg: 6 O at 2.12 Å
   Ti: 6 O at 2.10–2.15 Å
   Ge: 3 O at 1.87 Å
   O: 1 Ge at 1.87 Å, 2 Ti at 2.10–2.15 Å, 1 Mg at 2.12 Å

b) P1, 154.0 Å³ per formula unit, relative energy 0.2 kcal/mol
   Mg: 3 O at 2.02–2.04 Å
   Ti: 6 O at 1.88–2.22 Å, 1 Ti at 2.61 Å
   Ge: 3 O at 1.81–1.90 Å
   O: 1 Ge at 1.81–1.90 Å, 2 Ti at 1.88–2.22 Å, 0 to 1 Mg at 2.02–2.04 Å

* * *

Crystal structures of MgTi2S4 (±7 meV/atom)

1) Imma, 124.1 Å³ per formula unit, energy above the lowest 0 meV/atom; a = 7.080 Å, b = 7.092 Å, c = 9.885 Å
   Mg (0.500, 0.500, 0.000): 6 S at 2.50–2.53 Å
   Ti (0.250, 0.750, 0.250): 6 S at 2.47 Å
   Ti (0.000, 0.500, 0.000): 6 S at 2.45–2.48 Å
   S (0.000, 0.007, 0.753): 3 Ti at 2.45–2.47 Å, 1 Mg at 2.50 Å
   S (0.255, 0.750, 0.501): 3 Ti at 2.48 Å, 2 Mg at 2.53 Å
2) Imma, 138.6 Å³ per formula unit, energy above the lowest 141 meV/atom; a = 7.218 Å, b = 7.358 Å, c = 10.440 Å
   Mg (0.000, 0.500, 0.000): 6 S at 2.54–2.59 Å
   Ti (0.500, 0.750, 0.122): 4 S at 2.33–2.37 Å
   Ti (0.750, 0.250, 0.250): 6 S at 2.48–2.51 Å
   S (0.000, 0.013, 0.248): 3 Ti at 2.37–2.51 Å, 1 Mg at 2.59 Å
   S (0.242, 0.250, 0.012): 2 Ti at 2.33–2.48 Å, 2 Mg at 2.54 Å
3) Fd-3m, 136.8 Å³ per formula unit, energy above the lowest 10 meV/atom; a = 10.305 Å; origin choice 2
   Mg (0.875, 0.875, 0.875): 4 S at 2.39 Å
   Ti (0.000, 0.000, 0.500): 6 S at 2.49 Å
   S (0.741, 0.741, 0.741): 1 Mg at 2.39 Å, 3 Ti at 2.49 Å
4) C2/m, 188.3 Å³ per formula unit, energy above the lowest 99 meV/atom; a = 6.038 Å, b = 3.486 Å, c = 18.028 Å, β = 97.1 °
   Mg (0.000, 0.500, 0.500): 6 S at 2.54 Å
   Ti (0.434, 0.000, 0.322): 6 S at 2.40–2.59 Å
   S (0.074, 0.000, 0.250): 3 Ti at 2.40 Å
   S (0.801, 0.000, 0.413): 3 Mg at 2.54 Å, 3 Ti at 2.59 Å